Crystal structures (computed, ±0.03 eV per atom)

Ta3SeI7
Space group P6_3mc (No. 186), 22 atoms in the conventional cell
Cell: a = 7.536 Å, c = 13.492 Å
Ta ×6 at 0.8694 0.7388 0.2501; neighbours 1 Se at 2.53 Å, 5 I at 2.72–3.01 Å
Se ×2 at 0.0000 0.0000 0.3889; neighbours 3 Ta at 2.53 Å
I ×6 at 0.9943 0.4972 0.8642; neighbours 2 Ta at 2.90 Å
I ×2 at 0.6667 0.3333 0.1443; neighbours 3 Ta at 3.01 Å
I ×6 at 0.1693 0.3387 0.1135; neighbours 2 Ta at 2.72 Å
Volume 331.8 Å³ per formula unit, formation energy -7.07 eV per formula unit

TmSeI
Space group C2/m (No. 12), 12 atoms in the conventional cell
Cell: a = 7.233 Å, b = 4.175 Å, c = 13.241 Å, β = 90.01 °
Tm ×4 at 0.5008 0.0000 0.7825; neighbours 3 Se at 2.71–2.74 Å, 3 I at 3.14 Å
Se ×4 at 0.6627 0.5000 0.1218; neighbours 3 Tm at 2.71–2.74 Å
I ×4 at 0.6674 0.5000 0.6310; neighbours 3 Tm at 3.14 Å
Volume 100.0 Å³ per formula unit, formation energy -5.53 eV per formula unit

YbSeI
Space group C2/m (No. 12), 12 atoms in the conventional cell
Cell: a = 7.180 Å, b = 4.147 Å, c = 13.386 Å, β = 100.30 °
Yb ×4 at 0.2597 0.0000 0.2846; neighbours 3 Se at 2.71 Å, 3 I at 3.12 Å
Se ×4 at 0.3747 0.0000 0.6191; neighbours 3 Yb at 2.71 Å
I ×4 at 0.3756 0.5000 0.1320; neighbours 3 Yb at 3.12 Å
Volume 98.0 Å³ per formula unit, formation energy -4.84 eV per formula unit

SiI3
Space group R-3 (No. 148), 24 atoms in the conventional cell
Cell: a = 7.109 Å, c = 22.045 Å
Si ×6 at 0.6667 0.3333 0.3861; neighbours 1 Si at 2.33 Å, 3 I at 2.43 Å
I ×18 at 0.6715 0.6617 0.4195; neighbours 1 Si at 2.43 Å
Volume 160.8 Å³ per formula unit, formation energy -1.65 eV per formula unit

---

KI with iodides of the 3d metals (±1.2 kcal/mol)

element,reaction,reaction energy per formula unit formed (kcal/mol)
Mn,MnI2 + 2 KI → K2MnI4,3
Fe,FeI2 + 2 KI → K2FeI4,2
Co,CoI2 + 2 KI → K2CoI4,0
Zn,ZnI2 + 2 KI → K2ZnI4,-1